# Relaxed crystal structures (calculated, ±5 kJ/mol per atom)

### Na2NiFeF7
Space group Imma (No. 74), 44 atoms in the conventional cell
Cell: a = 7.163 Å, b = 10.228 Å, c = 7.421 Å
Na ×4 at 0.0000 0.0000 0.0000; neighbours 8 F at 2.21–2.78 Å
Na ×4 at 0.7500 0.2500 0.7500; neighbours 8 F at 2.42–2.73 Å
Fe ×4 at 0.5000 0.5000 0.0000; neighbours 6 F at 1.92–1.95 Å
Ni ×4 at 0.7500 0.2500 0.2500; neighbours 6 F at 1.94–1.98 Å
F ×16 at 0.3009 0.3840 0.0643; neighbours 1 Fe at 1.92 Å, 1 Ni at 1.98 Å, 2 Na at 2.51–2.73 Å
F ×4 at 0.0000 0.7500 0.8522; neighbours 2 Ni at 1.94 Å, 2 Na at 2.78 Å
F ×8 at 0.5000 0.0911 0.7693; neighbours 1 Fe at 1.95 Å, 3 Na at 2.21–2.42 Å
Volume 135.9 Å³ per formula unit, formation energy -2859 kJ/mol

---

### LiCuPO4
Space group P-1 (No. 2), 28 atoms in the conventional cell
Cell: a = 5.509 Å, b = 6.192 Å, c = 9.270 Å, α = 108.69 °, β = 94.86 °, γ = 96.95 °
Li ×2 at 0.5993 0.4022 0.3234; neighbours 4 O at 1.94–2.11 Å
Li ×2 at 0.3451 0.1340 0.6681; neighbours 4 O at 1.93–1.97 Å
Cu ×2 at 0.9923 0.8406 0.7295; neighbours 4 O at 1.92–1.95 Å
Cu ×2 at 0.7875 0.2902 0.9155; neighbours 5 O at 1.94–2.08 Å
P ×2 at 0.1476 0.6696 0.3988; neighbours 4 O at 1.51–1.56 Å
P ×2 at 0.2979 0.2050 0.0243; neighbours 4 O at 1.51–1.56 Å
O ×2 at 0.5613 0.3223 0.0845; neighbours 1 P at 1.51 Å, 1 Cu at 2.06 Å, 1 Li at 2.09 Å
O ×2 at 0.2427 0.4351 0.3704; neighbours 1 P at 1.55 Å, 1 Cu at 1.92 Å, 1 Li at 2.07 Å
O ×2 at 0.8741 0.6462 0.3514; neighbours 1 P at 1.51 Å, 2 Li at 1.94–1.97 Å
O ×2 at 0.7835 0.9602 0.8858; neighbours 1 P at 1.56 Å, 2 Cu at 1.94–1.97 Å
O ×2 at 0.1222 0.3853 0.0586; neighbours 1 P at 1.54 Å, 2 Cu at 1.94–2.08 Å
O ×2 at 0.2167 0.8029 0.5746; neighbours 1 P at 1.56 Å, 1 Cu at 1.95 Å, 2 Li at 1.97–2.11 Å
O ×2 at 0.2661 0.0731 0.8519; neighbours 1 P at 1.53 Å, 1 Li at 1.93 Å, 1 Cu at 1.94 Å
O ×2 at 0.7012 0.1948 0.6862; neighbours 1 P at 1.54 Å, 1 Li at 1.93 Å, 1 Cu at 2.01 Å
Volume 73.7 Å³ per formula unit, formation energy -1436 kJ/mol

---

### Hf3Rh5
Space group Pbam (No. 55), 16 atoms in the conventional cell
Cell: a = 5.537 Å, b = 10.787 Å, c = 4.247 Å
Hf ×4 at 0.1589 0.6452 0.5000; neighbours 10 Rh at 2.66–2.93 Å, 7 Hf at 3.25–4.25 Å
Hf ×2 at 0.5000 0.5000 0.0000; neighbours 10 Rh at 2.63–3.55 Å, 6 Hf at 3.25–4.25 Å
Rh ×4 at 0.1837 0.8924 0.5000; neighbours 6 Hf at 2.63–2.93 Å, 7 Rh at 2.92–3.09 Å
Rh ×4 at 0.4012 0.7433 0.0000; neighbours 6 Hf at 2.68–3.55 Å, 8 Rh at 2.77–3.44 Å
Rh ×2 at 0.0000 0.5000 0.0000; neighbours 6 Hf at 2.77 Å, 8 Rh at 2.82–3.44 Å
Volume 126.8 Å³ per formula unit, formation energy -716 kJ/mol


# Relaxed crystal structures (±1.2 kcal/mol per atom)

### Na6ZnTi3Si2P4O24
Space group P1 (No. 1), 120 atoms in the conventional cell
Cell: a = 8.742 Å, b = 8.759 Å, c = 21.464 Å, α = 89.69 °, β = 89.58 °, γ = 60.16 °
Na: neighbours 6 to 9 O at 2.24–3.04 Å
Ti: neighbours 6 O at 1.79–2.17 Å
Zn: neighbours 5 to 6 O at 1.94–2.29 Å
Si: neighbours 4 O at 1.56–1.67 Å
P: neighbours 4 O at 1.49–1.59 Å
O: neighbours 0 to 1 P at 1.49–1.59 Å, 0 to 1 Zn at 1.94–2.29 Å, 0 to 3 Na at 2.24–3.04 Å, 0 to 1 Ti at 1.79–2.17 Å, 0 to 1 Si at 1.56–1.67 Å
Volume 475.2 Å³ per formula unit, formation energy -2539 kcal/mol

### Na3PrTi2Nb2O12
Space group Pmc2_1 (No. 26), 40 atoms in the conventional cell
Cell: a = 15.410 Å, b = 5.438 Å, c = 5.488 Å
Na ×4 at 0.2457 0.7424 0.0011; neighbours 10 O at 2.33–3.03 Å
Na ×2 at 0.5000 0.2588 0.5420; neighbours 9 O at 2.40–3.05 Å
Pr ×2 at 0.0000 0.2536 0.5286; neighbours 12 O at 2.40–3.14 Å
Ti ×4 at 0.8698 0.7556 0.5108; neighbours 6 O at 1.85–2.09 Å
Nb ×4 at 0.6252 0.7576 0.5240; neighbours 6 O at 1.86–2.12 Å
O ×2 at 0.0000 0.8156 0.4764; neighbours 2 Ti at 2.04 Å, 4 Pr at 2.40–3.07 Å
O ×2 at 0.5000 0.8153 0.4732; neighbours 2 Nb at 1.97 Å, 3 Na at 2.40–3.05 Å
O ×4 at 0.3584 0.9494 0.1953; neighbours 2 Nb at 1.87–2.10 Å, 3 Na at 2.33–2.94 Å
O ×4 at 0.8663 0.9663 0.2048; neighbours 2 Ti at 1.85–2.03 Å, 2 Na at 2.39–2.85 Å, 2 Pr at 2.57–3.14 Å
O ×4 at 0.2486 0.3122 0.0010; neighbours 1 Ti at 1.86 Å, 1 Nb at 1.99 Å, 3 Na at 2.34–2.76 Å
O ×4 at 0.8983 0.4728 0.2645; neighbours 2 Ti at 1.92–2.09 Å, 2 Pr at 2.44–2.52 Å, 2 Na at 2.82–3.03 Å
O ×4 at 0.3912 0.4521 0.2885; neighbours 2 Nb at 1.86–2.12 Å, 3 Na at 2.42–2.74 Å
Volume 229.9 Å³ per formula unit, formation energy -1395 kcal/mol

### Mg14HfZr
Space group Amm2 (No. 38), 32 atoms in the conventional cell
Cell: a = 10.232 Å, b = 6.208 Å, c = 11.311 Å
Hf ×2 at 0.5000 0.0000 0.6703; neighbours 10 Mg at 3.09–3.24 Å, 2 Zr at 3.10 Å
Mg ×2 at 0.0000 0.5000 0.6679; neighbours 12 Mg at 3.10–3.23 Å
Mg ×2 at 0.0000 0.0000 0.6681; neighbours 12 Mg at 3.10–3.23 Å
Mg ×4 at 0.5000 0.7501 0.4221; neighbours 8 Mg at 3.10–3.16 Å, 2 Hf at 3.21–3.24 Å, 2 Zr at 3.21–3.24 Å
Mg ×4 at 0.0000 0.7499 0.4182; neighbours 12 Mg at 3.10–3.23 Å
Mg ×8 at 0.2527 0.7502 0.5825; neighbours 10 Mg at 3.10–3.27 Å, 1 Hf at 3.13 Å, 1 Zr at 3.13 Å
Mg ×4 at 0.2521 0.0000 0.3285; neighbours 1 Zr at 3.10 Å, 11 Mg at 3.10–3.27 Å
Mg ×4 at 0.2530 0.5000 0.3282; neighbours 1 Hf at 3.09 Å, 11 Mg at 3.10–3.27 Å
Zr ×2 at 0.5000 0.5000 0.6706; neighbours 10 Mg at 3.10–3.24 Å, 2 Hf at 3.10 Å
Volume 359.2 Å³ per formula unit, formation energy 21 kcal/mol